Crystal structures of Cs2LiScCl6 (calculated, ±7 meV/atom)

a) R-3m, 266.2 Å³ per formula unit, relative energy 0 meV/atom
   Cs: 12 Cl at 3.60–3.67 Å
   Cs: 12 Cl at 3.61–3.67 Å
   Li: 6 Cl at 2.51–2.60 Å
   Sc: 6 Cl at 2.48 Å
   Sc: 6 Cl at 2.47 Å
   Cl: 1 Sc at 2.47 Å, 1 Li at 2.60 Å, 4 Cs at 3.60–3.64 Å
   Cl: 1 Sc at 2.48 Å, 1 Li at 2.51 Å, 4 Cs at 3.61–3.67 Å

b) Fm-3m, 260.7 Å³ per formula unit, relative energy 3 meV/atom
   Cs: 12 Cl at 3.59 Å
   Li: 6 Cl at 2.59 Å
   Sc: 6 Cl at 2.48 Å
   Cl: 1 Sc at 2.48 Å, 1 Li at 2.59 Å, 4 Cs at 3.59 Å

* * *

Crystal structures of Cs2LiTm2W4O16

A) P1, 324.9 Å³ per formula unit, relative energy 0 meV/atom
   Cs: 14 O at 2.83–4.04 Å
   Li: 4 O at 1.87–2.19 Å
   Tm: 7 O at 2.21–2.49 Å
   W: 6 O at 1.78–2.22 Å
   O: 1 to 2 W at 1.78–2.22 Å, 1 to 3 Cs at 2.83–4.04 Å, 0 to 1 Li at 1.87–2.19 Å, 0 to 2 Tm at 2.21–2.49 Å
B) P1, 323.6 Å³ per formula unit, relative energy 13 meV/atom
   Cs: 14 O at 2.80–3.93 Å
   Li: 5 O at 1.88–2.16 Å
   Tm: 8 O at 2.21–3.03 Å
   W: 6 O at 1.79–2.19 Å
   O: 1 to 2 W at 1.79–2.19 Å, 1 to 2 Cs at 2.80–3.93 Å, 0 to 1 Li at 1.88–2.16 Å, 0 to 2 Tm at 2.21–3.03 Å

* * *

Crystal structures of Cs2Mn3S4

a) Ibam, 238.9 Å³ per formula unit, energy above the lowest 0 meV/atom
   Cs: 8 S at 3.55–3.72 Å
   Mn: 4 S at 2.44 Å
   Mn: 4 S at 2.42–2.46 Å
   S: 3 Mn at 2.42–2.46 Å, 4 Cs at 3.55–3.72 Å

b) C222, 236.6 Å³ per formula unit, energy above the lowest 27 meV/atom
   Cs: 8 S at 3.58–3.66 Å
   Mn: 4 S at 2.40 Å
   Mn: 4 S at 2.46 Å
   Mn: 4 S at 2.46 Å
   S: 3 Mn at 2.40–2.46 Å, 4 Cs at 3.58–3.66 Å

* * *

Crystal structures of Cs2MnO4

A) Pnma, 143.3 Å³ per formula unit, energy above the lowest 0 meV/atom
   Cs: 11 O at 3.13–3.69 Å
   Cs: 9 O at 2.95–3.33 Å
   Mn: 4 O at 1.65 Å
   O: 1 Mn at 1.65 Å, 5 Cs at 3.12–3.69 Å
   O: 1 Mn at 1.66 Å, 5 Cs at 2.95–3.56 Å
   O: 1 Mn at 1.65 Å, 5 Cs at 3.03–3.39 Å
B) Cmc2_1, 145.4 Å³ per formula unit, energy above the lowest 35 meV/atom
   Cs: 8 O at 2.98–3.19 Å
   Cs: 10 O at 2.93–3.66 Å
   Mn: 4 O at 1.65 Å
   O: 1 Mn at 1.66 Å, 4 Cs at 2.98–3.10 Å
   O: 1 Mn at 1.65 Å, 4 Cs at 2.93–3.21 Å
   O: 1 Mn at 1.65 Å, 5 Cs at 3.00–3.66 Å

* * *

Crystal structures of Cs2MoNCl4O2 (±6 kJ/mol)

A) P2_1/m, 254.2 Å³ per formula unit, relative energy 0.6 kJ/mol; a = 7.172 Å, b = 8.422 Å, c = 9.029 Å, β = 111.2 °
   Cs (0.224, 0.250, 0.954): 3 O at 3.32–3.94 Å, 8 Cl at 3.47–3.66 Å
   Cs (0.525, 0.250, 0.543): 3 O at 3.04–3.83 Å, 8 Cl at 3.47–3.56 Å
   Mo (0.899, 0.250, 0.286): 1 O at 1.69 Å, 1 N at 2.10 Å, 4 Cl at 2.42–2.44 Å
   N (0.777, 0.250, 0.037): 1 O at 1.19 Å, 1 Mo at 2.10 Å
   Cl (0.127, 0.453, 0.264): 1 Mo at 2.42 Å, 4 Cs at 3.50–3.59 Å
   Cl (0.357, 0.548, 0.746): 1 Mo at 2.44 Å, 4 Cs at 3.47–3.66 Å
   O (0.661, 0.250, 0.904): 1 N at 1.19 Å, 3 Cs at 3.04–3.90 Å
   O (0.970, 0.250, 0.487): 1 Mo at 1.69 Å, 3 Cs at 3.41–3.94 Å
B) Ama2, 254.4 Å³ per formula unit, relative energy 0.0 kJ/mol; a = 8.407 Å, b = 16.827 Å, c = 7.192 Å
   Cs (0.250, 0.227, 0.004): 3 O at 3.28–3.96 Å, 8 Cl at 3.46–3.68 Å
   Cs (0.250, 0.022, 0.526): 3 O at 3.06–4.02 Å, 8 Cl at 3.49–3.57 Å
   Mo (0.250, 0.393, 0.508): 1 O at 1.69 Å, 1 N at 2.10 Å, 4 Cl at 2.41–2.46 Å
   N (0.250, 0.268, 0.510): 1 O at 1.19 Å, 1 Mo at 2.10 Å
   Cl (0.454, 0.373, 0.267): 1 Mo at 2.46 Å, 4 Cs at 3.46–3.53 Å
   Cl (0.548, 0.114, 0.245): 1 Mo at 2.41 Å, 4 Cs at 3.49–3.68 Å
   O (0.250, 0.201, 0.456): 1 N at 1.19 Å, 3 Cs at 3.06–3.96 Å
   O (0.250, 0.492, 0.472): 1 Mo at 1.69 Å, 3 Cs at 3.24–4.02 Å

* * *

Crystal structures of Cs2MoO4 (±5 kJ/mol)

A) Pnma, 156.4 Å³ per formula unit, relative energy 0.0 kJ/mol; a = 8.470 Å, b = 6.429 Å, c = 11.491 Å
   Cs (0.168, 0.750, 0.913): 11 O at 2.97–3.99 Å
   Cs (0.488, 0.750, 0.204): 9 O at 3.02–3.50 Å
   Mo (0.727, 0.750, 0.922): 4 O at 1.76 Å
   O (0.519, 0.750, 0.917): 1 Mo at 1.76 Å, 5 Cs at 2.97–3.99 Å
   O (0.793, 0.750, 0.068): 1 Mo at 1.77 Å, 5 Cs at 3.02–3.64 Å
   O (0.801, 0.975, 0.852): 1 Mo at 1.77 Å, 5 Cs at 3.04–3.56 Å

B) Pnma, 182.2 Å³ per formula unit, relative energy 32.8 kJ/mol; a = 13.865 Å, b = 6.535 Å, c = 8.041 Å
   Cs (0.844, 0.250, 0.369): 8 O at 2.94–3.61 Å
   Cs (0.926, 0.250, 0.868): 6 O at 3.02–3.36 Å
   Mo (0.116, 0.250, 0.369): 4 O at 1.76–1.78 Å
   O (0.053, 0.250, 0.559): 1 Mo at 1.76 Å, 4 Cs at 3.04–3.61 Å
   O (0.034, 0.250, 0.199): 1 Mo at 1.78 Å, 4 Cs at 2.96–3.36 Å
   O (0.809, 0.969, 0.648): 1 Mo at 1.77 Å, 3 Cs at 2.94–3.12 Å